Crystal structure (calculated, ±0.7 kcal/mol per atom)

Ag14MgPb6O18
Space group P1 (No. 1), 39 atoms in the conventional cell
Cell: a = 8.648 Å, b = 8.650 Å, c = 8.731 Å, α = 74.01 °, β = 72.40 °, γ = 73.47 °
Mg ×1 at 0.4292 0.4676 0.4420; neighbours 3 O at 1.93–1.97 Å
Ag ×1 at 0.8126 0.3685 0.8262; neighbours 2 O at 2.08 Å
Ag ×1 at 0.6693 0.1820 0.1578; neighbours 2 O at 2.08–2.10 Å
Ag ×1 at 0.1370 0.1917 0.6722; neighbours 2 O at 2.09 Å
Ag ×1 at 0.9984 0.5186 0.4951; neighbours 2 O at 2.14–2.15 Å
Ag ×1 at 0.0782 0.0810 0.0876; neighbours 3 O at 2.23–2.33 Å
Ag ×1 at 0.2465 0.2580 0.2349; neighbours 3 O at 2.23–2.30 Å
Ag ×1 at 0.4865 0.0357 0.4872; neighbours 2 O at 2.14 Å
Ag ×1 at 0.5764 0.6224 0.6185; neighbours 3 O at 2.29–2.38 Å
Ag ×1 at 0.7592 0.7815 0.7385; neighbours 3 O at 2.20–2.28 Å
Ag ×1 at 0.8974 0.9576 0.9059; neighbours 3 O at 2.26–2.36 Å
Ag ×1 at 0.4813 0.5105 0.0191; neighbours 2 O at 2.12–2.16 Å
Ag ×1 at 0.3237 0.8351 0.8463; neighbours 2 O at 2.08 Å
Ag ×1 at 0.1483 0.6874 0.1651; neighbours 2 O at 2.08 Å
Ag ×1 at 0.8139 0.8547 0.3292; neighbours 2 O at 2.07–2.11 Å
Pb ×1 at 0.8146 0.2054 0.4903; neighbours 6 O at 2.16–2.23 Å
Pb ×1 at 0.4801 0.1702 0.8310; neighbours 6 O at 2.34–2.57 Å
Pb ×1 at 0.8221 0.5209 0.1658; neighbours 6 O at 2.15–2.25 Å
Pb ×1 at 0.1541 0.5160 0.8369; neighbours 6 O at 2.13–2.25 Å
Pb ×1 at 0.4922 0.8449 0.1723; neighbours 6 O at 2.12–2.29 Å
Pb ×1 at 0.1470 0.8626 0.5078; neighbours 6 O at 2.34–2.57 Å
O ×1 at 0.7621 0.1815 0.7537; neighbours 2 Ag at 2.08–2.26 Å, 2 Pb at 2.17–2.35 Å
O ×1 at 0.5482 0.2469 0.5156; neighbours 1 Mg at 1.93 Å, 1 Ag at 2.14 Å, 2 Pb at 2.18–2.57 Å
O ×1 at 0.8760 0.5483 0.9002; neighbours 2 Ag at 2.09–2.28 Å, 2 Pb at 2.18–2.25 Å
O ×1 at 0.8492 0.2578 0.2192; neighbours 2 Ag at 2.10–2.33 Å, 2 Pb at 2.15–2.23 Å
O ×1 at 0.1822 0.2578 0.8650; neighbours 2 Ag at 2.09–2.24 Å, 2 Pb at 2.13–2.42 Å
O ×1 at 0.0788 0.1541 0.4708; neighbours 2 Ag at 2.10–2.25 Å, 2 Pb at 2.16–2.37 Å
O ×1 at 0.4828 0.1086 0.1089; neighbours 2 Ag at 2.08–2.23 Å, 2 Pb at 2.18–2.34 Å
O ×1 at 0.7930 0.4770 0.4332; neighbours 2 Ag at 2.15–2.38 Å, 2 Pb at 2.21–2.23 Å
O ×1 at 0.4203 0.4589 0.8229; neighbours 2 Ag at 2.12–2.29 Å, 2 Pb at 2.19–2.39 Å
O ×1 at 0.8567 0.9432 0.5070; neighbours 2 Ag at 2.07–2.20 Å, 2 Pb at 2.16–2.41 Å
O ×1 at 0.5432 0.5636 0.2182; neighbours 1 Mg at 1.97 Å, 1 Ag at 2.16 Å, 2 Pb at 2.25–2.29 Å
O ×1 at 0.5202 0.8654 0.9181; neighbours 2 Ag at 2.08–2.25 Å, 2 Pb at 2.12–2.49 Å
O ×1 at 0.2037 0.5458 0.5654; neighbours 1 Mg at 1.95 Å, 1 Ag at 2.14 Å, 2 Pb at 2.23–2.57 Å
O ×1 at 0.7651 0.7843 0.1389; neighbours 2 Ag at 2.11–2.36 Å, 2 Pb at 2.15–2.21 Å
O ×1 at 0.1265 0.7753 0.8005; neighbours 2 Ag at 2.09–2.28 Å, 2 Pb at 2.13–2.42 Å
O ×1 at 0.4473 0.8252 0.4338; neighbours 2 Ag at 2.14–2.31 Å, 2 Pb at 2.16–2.43 Å
O ×1 at 0.0886 0.4942 0.1101; neighbours 2 Ag at 2.09–2.30 Å, 2 Pb at 2.16–2.24 Å
O ×1 at 0.2260 0.8636 0.2267; neighbours 2 Ag at 2.08–2.23 Å, 2 Pb at 2.17–2.34 Å
Volume 583.8 Å³ per formula unit, formation energy −565 kcal/mol

---

Crystal structures (±3 kJ/mol per atom)

### Ag14MgPb6O18
Space group C2 (No. 5), 78 atoms in the conventional cell
Cell: a = 13.645 Å, b = 10.271 Å, c = 9.048 Å, β = 114.83 °
Mg ×2; neighbours 6 O at 2.14–2.24 Å
Ag ×4; neighbours 3 O at 2.25–2.67 Å
Ag ×4; neighbours 2 O at 2.10–2.13 Å
Ag ×4; neighbours 2 O at 2.13–2.16 Å
Ag ×4; neighbours 2 O at 2.07 Å
Ag ×4; neighbours 3 O at 2.19–2.36 Å, 1 Ag at 2.67 Å
Ag ×4; neighbours 3 O at 2.27–2.31 Å
Ag ×4; neighbours 3 O at 2.30–2.61 Å, 1 Ag at 2.67 Å
Pb ×4; neighbours 6 O at 2.16–2.27 Å
Pb ×2; neighbours 6 O at 2.14–2.25 Å
Pb ×4; neighbours 6 O at 2.14–2.25 Å
Pb ×2; neighbours 6 O at 2.36–2.79 Å
O ×4; neighbours 1 Mg at 2.24 Å, 2 Pb at 2.25 Å, 2 Ag at 2.27–2.57 Å
O ×4; neighbours 2 Ag at 2.13–2.31 Å, 2 Pb at 2.16–2.21 Å
O ×4; neighbours 1 Mg at 2.21 Å, 2 Ag at 2.25–2.61 Å, 2 Pb at 2.25–2.36 Å
O ×4; neighbours 2 Ag at 2.10–2.19 Å, 2 Pb at 2.22–2.24 Å
O ×4; neighbours 3 Ag at 2.13–2.67 Å, 2 Pb at 2.14–2.79 Å
O ×4; neighbours 2 Ag at 2.16–2.28 Å, 2 Pb at 2.18–2.21 Å
O ×4; neighbours 2 Ag at 2.08–2.36 Å, 2 Pb at 2.21 Å
O ×4; neighbours 1 Mg at 2.14 Å, 2 Pb at 2.20–2.23 Å, 1 Ag at 2.30 Å
O ×4; neighbours 2 Ag at 2.07–2.27 Å, 2 Pb at 2.14–2.42 Å
Volume 575.4 Å³ per formula unit, formation energy -2277 kJ/mol

### Ag14MgPb6O18
Space group P1 (No. 1), 39 atoms in the conventional cell
Cell: a = 8.597 Å, b = 8.771 Å, c = 8.848 Å, α = 71.54 °, β = 73.98 °, γ = 76.01 °
Mg ×1; neighbours 4 O at 1.94–2.04 Å
Ag ×1; neighbours 2 O at 2.28–2.38 Å, 1 Ag at 2.64 Å
Ag ×1; neighbours 2 O at 2.11–2.16 Å
Ag ×1; neighbours 2 O at 2.06–2.10 Å
Ag ×1; neighbours 3 O at 2.14–2.66 Å
Ag ×1; neighbours 3 O at 2.10–2.73 Å
Ag ×1; neighbours 3 O at 2.24–2.37 Å
Ag ×1; neighbours 3 O at 2.24–2.41 Å
Ag ×1; neighbours 3 O at 2.24–2.35 Å, 1 Ag at 2.64 Å
Ag ×1; neighbours 2 O at 2.08–2.11 Å
Ag ×1; neighbours 3 O at 2.26–2.36 Å
Ag ×1; neighbours 2 O at 2.12 Å
Ag ×1; neighbours 2 O at 2.11–2.13 Å
Ag ×1; neighbours 2 O at 2.06–2.08 Å
Ag ×1; neighbours 2 O at 2.07–2.10 Å
Pb ×1; neighbours 5 O at 2.27–2.72 Å
Pb ×1; neighbours 5 O at 2.28–2.54 Å
Pb ×1; neighbours 6 O at 2.12–2.23 Å
Pb ×1; neighbours 6 O at 2.15–2.21 Å
Pb ×1; neighbours 6 O at 2.14–2.22 Å
Pb ×1; neighbours 6 O at 2.08–2.25 Å
O ×1; neighbours 1 Mg at 1.94 Å, 2 Ag at 2.26–2.38 Å, 1 Pb at 2.28 Å
O ×1; neighbours 2 Ag at 2.07–2.24 Å, 2 Pb at 2.27–2.50 Å
O ×1; neighbours 1 Mg at 2.04 Å, 2 Pb at 2.21–2.23 Å, 1 Ag at 2.28 Å
O ×1; neighbours 1 Mg at 1.97 Å, 1 Ag at 2.16 Å, 2 Pb at 2.21–2.30 Å
O ×1; neighbours 1 Mg at 1.96 Å, 2 Ag at 2.10 Å, 1 Pb at 2.20 Å
O ×1; neighbours 2 Ag at 2.06–2.24 Å, 2 Pb at 2.12–2.62 Å
O ×1; neighbours 3 Ag at 2.11–2.73 Å, 2 Pb at 2.14–2.37 Å
O ×1; neighbours 2 Ag at 2.14–2.28 Å, 2 Pb at 2.16–2.38 Å
O ×1; neighbours 2 Ag at 2.14–2.35 Å, 2 Pb at 2.15–2.43 Å
O ×1; neighbours 2 Ag at 2.08–2.66 Å, 2 Pb at 2.08–2.72 Å
O ×1; neighbours 2 Ag at 2.12–2.41 Å, 2 Pb at 2.20 Å
O ×1; neighbours 2 Ag at 2.11 Å, 2 Pb at 2.20–2.54 Å
O ×1; neighbours 2 Ag at 2.17–2.28 Å, 2 Pb at 2.18–2.25 Å
O ×1; neighbours 2 Pb at 2.12–2.15 Å, 1 Ag at 2.36 Å
O ×1; neighbours 2 Ag at 2.13–2.27 Å, 2 Pb at 2.18–2.25 Å
O ×1; neighbours 2 Ag at 2.10–2.24 Å, 2 Pb at 2.19–2.21 Å
O ×1; neighbours 2 Ag at 2.08–2.27 Å, 2 Pb at 2.21 Å
O ×1; neighbours 2 Ag at 2.06–2.11 Å, 2 Pb at 2.22 Å
Volume 599.5 Å³ per formula unit, formation energy -2194 kJ/mol

### Ag14MgPb6O18
Space group P1 (No. 1), 39 atoms in the conventional cell
Cell: a = 8.633 Å, b = 8.758 Å, c = 9.319 Å, α = 68.21 °, β = 68.42 °, γ = 72.15 °
Mg ×1; neighbours 3 O at 1.90–1.96 Å
Ag ×1; neighbours 4 O at 2.25–2.59 Å
Ag ×1; neighbours 2 O at 2.10 Å
Ag ×1; neighbours 2 O at 2.09 Å
Ag ×1; neighbours 2 O at 2.10–2.12 Å
Ag ×1; neighbours 3 O at 2.22–2.32 Å
Ag ×1; neighbours 3 O at 2.23–2.31 Å
Ag ×1; neighbours 3 O at 2.26–2.29 Å
Ag ×1; neighbours 3 O at 2.20–2.30 Å
Ag ×1; neighbours 4 O at 2.22–2.66 Å
Ag ×1; neighbours 3 O at 2.21–2.35 Å
Ag ×1; neighbours 2 O at 2.10 Å
Ag ×1; neighbours 3 O at 2.19–2.47 Å
Ag ×1; neighbours 2 O at 2.07–2.10 Å
Ag ×1; neighbours 2 O at 2.08–2.10 Å
Pb ×1; neighbours 6 O at 2.13–2.22 Å
Pb ×1; neighbours 4 O at 2.12–2.98 Å
Pb ×1; neighbours 6 O at 2.16–2.23 Å
Pb ×1; neighbours 5 O at 2.19–2.62 Å
Pb ×1; neighbours 6 O at 2.15–2.21 Å
Pb ×1; neighbours 6 O at 2.15–2.21 Å
O ×1; neighbours 2 Pb at 2.17–2.19 Å, 2 Ag at 2.31–2.35 Å
O ×1; neighbours 1 Mg at 1.96 Å, 2 Ag at 2.10–2.29 Å, 2 Pb at 2.21–2.98 Å
O ×1; neighbours 2 Pb at 2.17–2.19 Å, 2 Ag at 2.25–2.32 Å
O ×1; neighbours 2 Ag at 2.10–2.29 Å, 2 Pb at 2.17–2.23 Å
O ×1; neighbours 1 Mg at 1.90 Å, 3 Ag at 2.09–2.56 Å, 1 Pb at 2.62 Å
O ×1; neighbours 2 Ag at 2.10–2.31 Å, 2 Pb at 2.19–2.22 Å
O ×1; neighbours 2 Ag at 2.11–2.28 Å, 2 Pb at 2.21–2.27 Å
O ×1; neighbours 2 Ag at 2.12–2.30 Å, 2 Pb at 2.17–2.21 Å
O ×1; neighbours 5 Ag at 2.11–2.66 Å, 1 Pb at 2.12 Å
O ×1; neighbours 2 Pb at 2.13–2.16 Å, 1 Ag at 2.22 Å
O ×1; neighbours 2 Ag at 2.10–2.29 Å, 2 Pb at 2.21 Å
O ×1; neighbours 1 Mg at 1.91 Å, 1 Pb at 2.16 Å, 2 Ag at 2.35–2.38 Å
O ×1; neighbours 2 Ag at 2.10–2.26 Å, 2 Pb at 2.15–2.36 Å
O ×1; neighbours 2 Pb at 2.15–2.16 Å, 1 Ag at 2.21 Å
O ×1; neighbours 2 Pb at 2.17–2.33 Å, 2 Ag at 2.19–2.27 Å
O ×1; neighbours 2 Ag at 2.08–2.20 Å, 2 Pb at 2.20 Å
O ×1; neighbours 2 Ag at 2.07–2.23 Å, 2 Pb at 2.16–2.51 Å
O ×1; neighbours 2 Ag at 2.10–2.32 Å, 2 Pb at 2.19–2.20 Å
Volume 596.5 Å³ per formula unit, formation energy -2144 kJ/mol

### AgMgPdO2
Space group P-1 (No. 2), 5 atoms in the conventional cell
Cell: a = 2.918 Å, b = 5.221 Å, c = 5.657 Å, α = 104.12 °, β = 95.25 °, γ = 100.81 °
Mg ×1; neighbours 4 O at 1.97 Å
Ag ×1; neighbours 2 O at 2.09 Å
Pd ×1; neighbours 2 O at 2.01 Å
O ×2; neighbours 2 Mg at 1.97 Å, 1 Pd at 2.01 Å, 1 Ag at 2.09 Å
Volume 81.3 Å³ per formula unit, formation energy -498 kJ/mol